## Crystal structures of AuSb3 (calculated, ±0.6 kcal/mol)

a) Im-3m, 99.5 Å³ per formula unit, relative energy 0.0 kcal/mol; a = 5.838 Å
   Sb (0.000, 0.500, 0.000): 4 Sb at 2.92 Å, 2 Au at 2.92 Å
   Au (0.000, 0.000, 0.000): 6 Sb at 2.92 Å

b) P4/mmm, 103.7 Å³ per formula unit, relative energy 3.9 kcal/mol; a = 3.001 Å, c = 11.515 Å
   Sb (0.500, 0.500, 0.233): 1 Au at 2.68 Å, 5 Sb at 3.00–3.08 Å
   Sb (0.500, 0.500, 0.500): 6 Sb at 3.00–3.08 Å
   Au (0.500, 0.500, 0.000): 2 Sb at 2.68 Å, 4 Au at 3.00 Å